## Mixtures of solids and their lowest-energy products at 0 K (calculated)

IrCl3 + TlCl3: no products of lower energy found
CrI3 + Nd = Cr + NdI3   -3.80 ± 0.1 eV
HfCl4 + Ir: no products of lower energy found
HoI3 + HfI4: no products of lower energy found
12 UO3 + 7 Bi = 2 Bi2O3 + 3 BiU4O10   -6.08 ± 0.8 eV
2 SbF3 + 3 Zn = 2 Sb + 3 ZnF2   -4.67 ± 0.2 eV

SiS2 + 2 Cd = Si + 2 CdS
Formation energies (kJ/mol): SiS2 −227.7; Cd 0.0; Si 0.0; CdS −154.5.
ΔE = 1×(0.0) + 2×(−154.5) − 1×(−227.7) − 2×(0.0) ≈ −81 ± 16 kJ/mol

Gd2Te3 + 2 Nd = Gd + GdTe + 2 NdTe
Formation energies (kJ/mol): Gd2Te3 −791; Nd 0; Gd 0; GdTe −303; NdTe −327.
ΔE = 1×(0) + 1×(−303) + 2×(−327) − 1×(−791) − 2×(0) = −166 ± 30 kJ/mol

AgI + Co: no products of lower energy found
SbF5 + PtF4: no products of lower energy found

Rb2S + U: no products of lower energy found
CrI3 + 3 Na = Cr + 3 NaI   -6.66 ± 0.14 eV
Np2Se5 + RuSe2: no products of lower energy found
CeF3 + Tl: no products of lower energy found
CdO + Ba = Cd + BaO   -3.07 ± 0.06 eV
Y2Se3 + GeSe2: no products of lower energy found

UCl6 + PdCl2: no products of lower energy found

EuCl3 + NdCl3: no products of lower energy found

EuTe + Sm2Te3: no products of lower energy found
AsCl3 + HoCl3: no products of lower energy found
NH3 + 2 Er = ErH3 + ErN   −5.44 ± 0.5 eV
ThI4 + AlI3: no products of lower energy found
H2O + BeO = BeH2O2   −0.03 ± 0.16 eV
7 Rb2S + 12 PdS2 = 3 Rb2S5 + 4 Rb2Pd3S4   −8.14 ± 0.9 eV